## Relaxed crystal structure (calculated, from a machine-learned potential, ±0.03 eV/atom)

LiNb5O8
Space group P2_1/c (No. 14), 56 atoms in the conventional cell
Cell: a = 8.105 Å, b = 9.592 Å, c = 10.047 Å, β = 109.45 °
Li ×4 at 0.8836 0.4312 0.5250; neighbours 3 O at 1.86–1.93 Å
Nb ×4 at 0.4933 0.6470 0.8993; neighbours 4 O at 1.98–2.05 Å
Nb ×4 at 0.7078 0.3896 0.8951; neighbours 5 O at 2.03–2.14 Å, 2 Nb at 2.79–2.85 Å
Nb ×4 at 0.7106 0.8804 0.7091; neighbours 5 O at 2.02–2.10 Å, 2 Nb at 2.71–2.79 Å
Nb ×4 at 0.8966 0.1196 0.6899; neighbours 5 O at 2.00–2.14 Å, 2 Nb at 2.79–2.85 Å
Nb ×4 at 0.8789 0.8670 0.5176; neighbours 5 O at 2.00–2.20 Å, 2 Nb at 2.71–2.79 Å
O ×4 at 0.5095 0.2711 0.9206; neighbours 3 Nb at 1.98–2.10 Å
O ×4 at 0.5053 0.9959 0.7360; neighbours 3 Nb at 1.99–2.09 Å
O ×4 at 0.7026 0.7496 0.8741; neighbours 3 Nb at 2.00–2.10 Å
O ×4 at 0.7184 0.2564 0.7267; neighbours 3 Nb at 2.05–2.14 Å
O ×4 at 0.9082 0.4997 0.8550; neighbours 4 Nb at 2.09–2.18 Å
O ×4 at 0.8930 0.9981 0.8507; neighbours 2 Li at 1.90–1.93 Å, 2 Nb at 2.00–2.02 Å
O ×4 at 0.8929 0.7477 0.6841; neighbours 3 Nb at 2.00–2.14 Å
O ×4 at 0.1022 0.7383 0.9818; neighbours 1 Li at 1.86 Å, 3 Nb at 2.03–2.20 Å
Volume 184.1 Å³ per formula unit, formation energy -2.426 eV/atom

## Relaxed crystal structures (±0.04 eV/atom)

### LiTiNbO4
Space group Imm2 (No. 44), 28 atoms in the conventional cell
Cell: a = 5.889 Å, b = 6.065 Å, c = 8.602 Å
Li ×2 at 0.5000 0.0000 0.8759; neighbours 4 O at 1.92–2.01 Å
Li ×2 at 0.5000 0.5000 0.1365; neighbours 4 O at 1.99–2.05 Å
Ti ×4 at 0.5000 0.2489 0.4948; neighbours 6 O at 1.97–2.03 Å
Nb ×4 at 0.2736 0.5000 0.7517; neighbours 6 O at 2.03–2.13 Å, 1 Nb at 2.67 Å
O ×4 at 0.7762 0.0000 0.0137; neighbours 1 Li at 2.01 Å, 2 Ti at 2.02 Å, 1 Nb at 2.05 Å
O ×4 at 0.5000 0.2415 0.7310; neighbours 1 Li at 1.92 Å, 1 Ti at 2.03 Å, 2 Nb at 2.07 Å
O ×4 at 0.7701 0.5000 0.9862; neighbours 2 Ti at 2.03 Å, 1 Nb at 2.03 Å, 1 Li at 2.05 Å
O ×4 at 0.5000 0.2280 0.2665; neighbours 1 Ti at 1.97 Å, 1 Li at 1.99 Å, 2 Nb at 2.13 Å
Volume 76.8 Å³ per formula unit, formation energy −2.773 eV/atom

---

### Li4Ti2Nb3V3O16
Space group Cm (No. 8), 56 atoms in the conventional cell
Cell: a = 10.252 Å, b = 5.860 Å, c = 9.663 Å, β = 90.22 °
Li ×2 at 0.8326 0.5000 0.9010; neighbours 4 O at 1.90–1.95 Å
Li ×2 at 0.9931 0.0000 0.9905; neighbours 4 O at 1.77–2.05 Å
Li ×2 at 0.9932 0.0000 0.4910; neighbours 4 O at 1.77–2.07 Å
Li ×2 at 0.6642 0.0000 0.3892; neighbours 4 O at 1.86–1.97 Å
Ti ×2 at 0.8403 0.5000 0.4927; neighbours 6 O at 1.92–2.11 Å
Ti ×2 at 0.6723 0.0000 0.9982; neighbours 6 O at 1.87–2.10 Å
Nb ×2 at 0.6718 0.5000 0.2204; neighbours 6 O at 1.96–2.07 Å, 2 V at 2.83 Å
Nb ×4 at 0.5912 0.2246 0.7144; neighbours 6 O at 1.98–2.16 Å, 1 Nb at 2.63 Å, 1 V at 2.75 Å
V ×4 at 0.9133 0.7351 0.2125; neighbours 6 O at 1.99–2.11 Å, 1 V at 2.76 Å, 1 Nb at 2.83 Å
V ×2 at 0.8272 0.0000 0.7138; neighbours 6 O at 1.97–2.12 Å, 2 Nb at 2.75 Å
O ×4 at 0.9201 0.7431 0.5950; neighbours 1 Ti at 1.92 Å, 1 Li at 1.96 Å, 1 Nb at 2.10 Å, 1 V at 2.12 Å
O ×2 at 0.9763 0.5000 0.3480; neighbours 1 Li at 1.97 Å, 1 Ti at 1.98 Å, 2 V at 2.01 Å
O ×2 at 0.8255 0.5000 0.0969; neighbours 1 Li at 1.90 Å, 1 Nb at 1.98 Å, 2 V at 1.99 Å
O ×2 at 0.9985 0.0000 0.3075; neighbours 1 Li at 1.77 Å, 1 Nb at 1.97 Å, 2 V at 2.00 Å
O ×2 at 0.9984 0.0000 0.8079; neighbours 1 Li at 1.77 Å, 1 V at 1.97 Å, 2 Nb at 2.08 Å
O ×4 at 0.7560 0.7201 0.3442; neighbours 1 Li at 1.94 Å, 1 Nb at 1.96 Å, 1 V at 2.06 Å, 1 Ti at 2.11 Å
O ×2 at 0.8303 0.0000 0.0947; neighbours 1 Ti at 1.87 Å, 1 Li at 1.95 Å, 2 V at 2.10 Å
O ×2 at 0.6713 0.5000 0.5927; neighbours 1 Ti at 1.99 Å, 1 Li at 2.07 Å, 2 Nb at 2.16 Å
O ×4 at 0.7382 0.2238 0.8475; neighbours 1 Li at 1.95 Å, 1 Nb at 1.98 Å, 1 V at 2.06 Å, 1 Ti at 2.08 Å
O ×2 at 0.6779 0.0000 0.5808; neighbours 1 Li at 1.86 Å, 1 V at 1.99 Å, 2 Nb at 2.05 Å
O ×4 at 0.5878 0.2492 0.0985; neighbours 1 Ti at 1.96 Å, 1 Li at 2.05 Å, 1 Nb at 2.07 Å, 1 V at 2.11 Å
O ×2 at 0.5148 0.0000 0.8581; neighbours 1 Li at 1.92 Å, 2 Nb at 2.07 Å, 1 Ti at 2.10 Å
Volume 290.3 Å³ per formula unit, formation energy −2.697 eV/atom

---

### Li4Ti3Nb3V2O16
Space group Cm (No. 8), 56 atoms in the conventional cell
Cell: a = 10.347 Å, b = 5.897 Å, c = 9.723 Å, β = 90.11 °
Li ×2 at 0.8317 0.5000 0.8995; neighbours 4 O at 1.90–2.00 Å
Li ×2 at 0.9913 0.0000 0.9942; neighbours 4 O at 1.77–1.99 Å
Li ×2 at 0.9995 0.0000 0.4964; neighbours 4 O at 1.75–1.95 Å
Li ×2 at 0.6663 0.0000 0.3903; neighbours 4 O at 1.94–2.03 Å
Ti ×4 at 0.9130 0.7480 0.2174; neighbours 6 O at 1.97–2.05 Å
Ti ×2 at 0.8373 0.0000 0.7160; neighbours 6 O at 1.91–2.03 Å
Nb ×2 at 0.6671 0.5000 0.2124; neighbours 6 O at 1.99–2.03 Å
Nb ×4 at 0.5862 0.2243 0.7116; neighbours 6 O at 2.00–2.14 Å, 1 Nb at 2.64 Å
V ×2 at 0.8293 0.5000 0.4848; neighbours 6 O at 2.02–2.10 Å
V ×2 at 0.6674 0.0000 0.9875; neighbours 6 O at 2.10–2.15 Å
O ×4 at 0.9212 0.7538 0.6006; neighbours 1 Li at 1.95 Å, 1 Nb at 2.03 Å, 1 Ti at 2.03 Å, 1 V at 2.10 Å
O ×2 at 0.9762 0.5000 0.3384; neighbours 2 Ti at 1.99 Å, 1 Li at 2.03 Å, 1 V at 2.08 Å
O ×2 at 0.8340 0.5000 0.1051; neighbours 1 Li at 2.00 Å, 2 Ti at 2.00 Å, 1 Nb at 2.02 Å
O ×2 at 0.9973 0.0000 0.3166; neighbours 1 Li at 1.75 Å, 2 Ti at 1.97 Å, 1 Nb at 2.03 Å
O ×2 at 0.9985 0.0000 0.8127; neighbours 1 Li at 1.77 Å, 1 Ti at 1.91 Å, 2 Nb at 2.11 Å
O ×4 at 0.7575 0.7213 0.3402; neighbours 1 Li at 1.96 Å, 1 Ti at 2.01 Å, 1 Nb at 2.03 Å, 1 V at 2.06 Å
O ×2 at 0.8396 0.0000 0.1077; neighbours 1 Li at 1.92 Å, 2 Ti at 1.98 Å, 1 V at 2.13 Å
O ×2 at 0.6637 0.5000 0.5948; neighbours 1 Li at 1.95 Å, 1 V at 2.02 Å, 2 Nb at 2.14 Å
O ×4 at 0.7432 0.2219 0.8322; neighbours 1 Ti at 1.99 Å, 1 Li at 1.99 Å, 1 Nb at 2.00 Å, 1 V at 2.15 Å
O ×2 at 0.6869 0.0000 0.5888; neighbours 1 Li at 1.94 Å, 1 Ti at 1.99 Å, 2 Nb at 2.07 Å
O ×4 at 0.5793 0.2601 0.1033; neighbours 1 Nb at 1.99 Å, 1 Li at 1.99 Å, 1 Ti at 2.05 Å, 1 V at 2.11 Å
O ×2 at 0.5095 0.0000 0.8515; neighbours 1 Li at 1.90 Å, 2 Nb at 2.06 Å, 1 V at 2.10 Å
Volume 296.6 Å³ per formula unit, formation energy −2.727 eV/atom

---

### LiNbUO6
Space group P2_1/c (No. 14), 36 atoms in the conventional cell
Cell: a = 10.189 Å, b = 6.409 Å, c = 7.513 Å, β = 100.79 °
Li ×4 at 0.4982 0.9994 0.6833; neighbours 4 O at 1.94–2.13 Å
U ×4 at 0.8071 0.3013 0.0788; neighbours 7 O at 1.82–2.38 Å
Nb ×4 at 0.7751 0.7506 0.3196; neighbours 6 O at 1.78–2.37 Å
O ×4 at 0.7963 0.0530 0.2859; neighbours 1 Nb at 1.97 Å, 2 U at 2.24–2.37 Å
O ×4 at 0.5974 0.7482 0.2752; neighbours 1 Nb at 1.78 Å, 2 Li at 1.94 Å
O ×4 at 0.6243 0.1626 0.5331; neighbours 1 U at 1.84 Å, 2 Li at 2.13 Å
O ×4 at 0.9887 0.2179 0.6253; neighbours 1 U at 1.82 Å, 1 Nb at 2.37 Å
O ×4 at 0.8112 0.8278 0.5790; neighbours 2 Nb at 1.98 Å, 1 U at 2.38 Å
O ×4 at 0.8040 0.0481 0.8681; neighbours 1 Nb at 1.96 Å, 2 U at 2.26–2.38 Å
Volume 120.5 Å³ per formula unit, formation energy −3.000 eV/atom

---

### Li4Nb3V5O16
Space group P1 (No. 1), 28 atoms in the conventional cell
Cell: a = 5.913 Å, b = 5.916 Å, c = 9.650 Å, α = 88.57 °, β = 89.48 °, γ = 60.05 °
Li ×1 at 0.3314 0.3318 0.9007; neighbours 4 O at 1.94–1.98 Å
Li ×1 at 0.9940 0.0232 0.9940; neighbours 4 O at 1.76–2.02 Å
Li ×1 at 0.9916 0.0216 0.4942; neighbours 4 O at 1.75–2.05 Å
Li ×1 at 0.6657 0.6683 0.3874; neighbours 4 O at 1.93–1.97 Å
Nb ×1 at 0.1661 0.6633 0.2142; neighbours 6 O at 1.97–2.01 Å, 1 V at 2.90 Å
Nb ×1 at 0.3508 0.8201 0.7137; neighbours 6 O at 1.96–2.07 Å, 1 Nb at 2.80 Å, 1 V at 2.82 Å
Nb ×1 at 0.8237 0.8230 0.7130; neighbours 6 O at 1.98–2.06 Å, 1 Nb at 2.80 Å, 1 V at 2.83 Å
V ×1 at 0.1756 0.1688 0.2151; neighbours 6 O at 1.96–2.09 Å, 1 Nb at 2.90 Å
V ×1 at 0.3402 0.3226 0.4831; neighbours 6 O at 2.02–2.13 Å
V ×1 at 0.6609 0.1713 0.2134; neighbours 6 O at 1.98–2.04 Å
V ×1 at 0.8275 0.3435 0.7125; neighbours 6 O at 2.00–2.09 Å, 2 Nb at 2.82 Å
V ×1 at 0.6681 0.6580 0.9925; neighbours 6 O at 1.97–2.11 Å
O ×1 at 0.1738 0.1574 0.5993; neighbours 1 Li at 1.94 Å, 2 V at 2.02–2.09 Å, 1 Nb at 2.03 Å
O ×1 at 0.4820 0.0353 0.3357; neighbours 1 Li at 1.93 Å, 3 V at 1.96–2.07 Å
O ×1 at 0.3244 0.3461 0.1010; neighbours 1 Li at 1.94 Å, 1 Nb at 1.98 Å, 2 V at 1.98–2.03 Å
O ×1 at 0.0070 0.9950 0.3139; neighbours 1 Li at 1.75 Å, 1 Nb at 1.97 Å, 2 V at 1.98–2.02 Å
O ×1 at 0.9991 0.9959 0.8125; neighbours 1 Li at 1.76 Å, 1 V at 2.01 Å, 2 Nb at 2.04 Å
O ×1 at 0.6703 0.1574 0.5987; neighbours 1 Li at 1.94 Å, 1 Nb at 2.02 Å, 2 V at 2.02–2.09 Å
O ×1 at 0.0407 0.4845 0.3428; neighbours 1 Li at 1.97 Å, 1 Nb at 1.98 Å, 2 V at 2.04–2.06 Å
O ×1 at 0.4803 0.4807 0.3392; neighbours 1 Li at 1.97 Å, 1 Nb at 2.01 Å, 2 V at 2.02–2.04 Å
O ×1 at 0.8369 0.3296 0.1027; neighbours 1 Li at 1.91 Å, 3 V at 1.97–2.04 Å
O ×1 at 0.1645 0.6702 0.5998; neighbours 1 Li at 2.05 Å, 2 Nb at 2.06 Å, 1 V at 2.13 Å
O ×1 at 0.5119 0.5190 0.8431; neighbours 1 Li at 1.95 Å, 1 Nb at 1.96 Å, 2 V at 2.06–2.11 Å
O ×1 at 0.9591 0.5224 0.8453; neighbours 1 Li at 1.98 Å, 1 Nb at 1.98 Å, 2 V at 2.06 Å
O ×1 at 0.6696 0.6609 0.5871; neighbours 1 Li at 1.93 Å, 1 V at 2.00 Å, 2 Nb at 2.04 Å
O ×1 at 0.3299 0.8300 0.0998; neighbours 1 Li at 2.00 Å, 1 Nb at 2.00 Å, 2 V at 2.02–2.09 Å
O ×1 at 0.5147 0.9639 0.8497; neighbours 1 Li at 1.96 Å, 1 V at 2.06 Å, 2 Nb at 2.06 Å
O ×1 at 0.8400 0.8363 0.1036; neighbours 1 Nb at 1.98 Å, 1 Li at 2.02 Å, 2 V at 2.04–2.11 Å
Volume 292.4 Å³ per formula unit, formation energy −2.575 eV/atom

---

### Li3NbV2O6
Space group P-1 (No. 2), 24 atoms in the conventional cell
Cell: a = 5.821 Å, b = 6.621 Å, c = 6.681 Å, α = 97.95 °, β = 115.80 °, γ = 102.71 °
Li ×1 at 0.0000 0.0000 0.5000; neighbours 6 O at 1.99–2.17 Å
Li ×1 at 0.5000 0.0000 0.5000; neighbours 6 O at 1.99–2.16 Å
Li ×2 at 0.0030 0.6636 0.1770; neighbours 6 O at 2.08–2.18 Å
Li ×2 at 0.5076 0.6556 0.1827; neighbours 6 O at 2.03–2.26 Å
Nb ×2 at 0.2776 1.0000 0.0004; neighbours 6 O at 2.06–2.15 Å, 1 Nb at 2.59 Å, 2 V at 2.77 Å
V ×2 at 0.7481 0.6641 0.6603; neighbours 6 O at 2.00–2.05 Å, 1 V at 2.87 Å
V ×2 at 0.7454 0.3227 0.3258; neighbours 6 O at 2.04–2.07 Å, 2 Nb at 2.77 Å
O ×2 at 0.1158 0.6707 0.9067; neighbours 2 V at 2.04 Å, 1 Nb at 2.06 Å, 3 Li at 2.08–2.26 Å
O ×2 at 0.6247 0.6704 0.9047; neighbours 3 Li at 2.03–2.25 Å, 2 V at 2.05 Å, 1 Nb at 2.06 Å
O ×2 at 0.1214 0.3473 0.5714; neighbours 3 V at 2.00–2.05 Å, 3 Li at 2.07–2.17 Å
O ×2 at 0.6208 0.3423 0.5691; neighbours 3 V at 2.00–2.05 Å, 3 Li at 2.09–2.14 Å
O ×2 at 0.1207 0.0100 0.2382; neighbours 1 V at 2.03 Å, 2 Nb at 2.15 Å, 3 Li at 2.15 Å
O ×2 at 0.6353 0.9931 0.2727; neighbours 3 Li at 1.99–2.10 Å, 1 V at 2.07 Å, 2 Nb at 2.10 Å
Volume 109.0 Å³ per formula unit, formation energy −2.490 eV/atom

## Relaxed crystal structures (±0.7 kcal/mol per atom)

### Li2NbV3O8
Space group P4_332 (No. 212), 56 atoms in the conventional cell
Cell: a = 8.396 Å
Li ×8 at 0.4987 0.4987 0.4987; neighbours 4 O at 1.97–1.99 Å
Nb ×4 at 0.6250 0.3750 0.8750; neighbours 6 O at 1.99 Å
V ×12 at 0.6207 0.6293 0.1250; neighbours 6 O at 1.97–2.06 Å
O ×24 at 0.6113 0.6116 0.8809; neighbours 1 Li at 1.99 Å, 1 Nb at 1.99 Å, 2 V at 2.02–2.06 Å
O ×8 at 0.6134 0.1134 0.3866; neighbours 1 Li at 1.97 Å, 3 V at 1.97 Å
Volume 148.0 Å³ per formula unit, formation energy -843 kcal/mol

### Li2Nb2W2O13
Space group P1 (No. 1), 19 atoms in the conventional cell
Cell: a = 7.272 Å, b = 7.316 Å, c = 7.333 Å, α = 60.45 °, β = 60.50 °, γ = 60.64 °
Li ×1 at 0.5968 0.1498 0.7364; neighbours 3 O at 1.92–1.99 Å
Li ×1 at 0.1670 0.7291 0.4934; neighbours 3 O at 1.94–2.02 Å
Nb ×1 at 0.0975 0.1564 0.6180; neighbours 6 O at 1.82–2.17 Å
Nb ×1 at 0.1065 0.1555 0.1188; neighbours 6 O at 1.83–2.16 Å
W ×1 at 0.1774 0.6277 0.0924; neighbours 6 O at 1.77–2.12 Å
W ×1 at 0.6318 0.0767 0.1516; neighbours 6 O at 1.77–2.14 Å
O ×1 at 0.0678 0.4424 0.0645; neighbours 1 Nb at 1.83 Å, 1 W at 2.00 Å
O ×1 at 0.0716 0.4388 0.4218; neighbours 1 Nb at 1.82 Å, 1 W at 2.06 Å
O ×1 at 0.4472 0.4246 0.0618; neighbours 2 W at 1.77–2.14 Å
O ×1 at 0.4443 0.0517 0.4284; neighbours 1 W at 1.78 Å, 1 Nb at 2.14 Å
O ×1 at 0.4469 0.0651 0.0522; neighbours 1 W at 1.87 Å, 1 Li at 1.92 Å, 1 Nb at 2.08 Å
O ×1 at 0.0713 0.0457 0.4344; neighbours 1 Li at 1.94 Å, 2 Nb at 1.96–2.00 Å
O ×1 at 0.1944 0.8043 0.1893; neighbours 1 W at 1.83 Å, 1 Li at 1.94 Å, 1 Nb at 2.16 Å
O ×1 at 0.1978 0.8066 0.8125; neighbours 1 W at 1.79 Å, 1 Nb at 2.17 Å
O ×1 at 0.8294 0.8048 0.1818; neighbours 2 W at 1.77–2.12 Å
O ×1 at 0.8061 0.1756 0.8120; neighbours 1 Nb at 1.86 Å, 1 Li at 1.97 Å, 1 W at 2.08 Å
O ×1 at 0.8147 0.1853 0.1684; neighbours 1 Nb at 1.88 Å, 1 W at 1.93 Å
O ×1 at 0.2029 0.1820 0.8030; neighbours 2 Nb at 1.97–2.00 Å
O ×1 at 0.3786 0.4279 0.6092; neighbours 2 Li at 1.99–2.02 Å
Volume 279.1 Å³ per formula unit, formation energy -966 kcal/mol

## Crystal structures of Li7Nb8O24 (±30 kJ/mol)

A) P1, 420.2 Å³ per formula unit, energy above the lowest 7.4 kJ/mol
   Li: 5 to 6 O at 1.94–2.45 Å
   Nb: 6 O at 1.82–2.32 Å
   O: 2 Nb at 1.82–2.32 Å, 1 to 2 Li at 1.94–2.45 Å
B) P-1, 421.4 Å³ per formula unit, energy above the lowest 45.3 kJ/mol
   Li: 4 to 6 O at 1.91–2.45 Å
   Nb: 6 O at 1.84–2.26 Å
   O: 2 Nb at 1.84–2.26 Å, 0 to 3 Li at 1.91–2.45 Å
C) P1, 420.7 Å³ per formula unit, energy above the lowest 0.0 kJ/mol
   Li: 6 O at 1.97–2.47 Å
   Nb: 6 O at 1.81–2.19 Å
   O: 2 Nb at 1.81–2.19 Å, 1 to 2 Li at 1.97–2.47 Å